Relaxed crystal structures (computed, ±0.05 eV per atom)

### Mo3N2O10
Space group P1 (No. 1), 60 atoms in the conventional cell
Cell: a = 7.553 Å, b = 7.770 Å, c = 15.413 Å, α = 98.36 °, β = 90.09 °, γ = 90.15 °
Mo ×1 at 0.0036 0.1422 0.8890; neighbours 5 O at 1.68–2.07 Å
Mo ×1 at 0.5015 0.3053 0.3935; neighbours 5 O at 1.68–2.07 Å
Mo ×1 at 0.4982 0.8478 0.1062; neighbours 5 O at 1.68–2.07 Å
Mo ×1 at 0.0021 0.7250 0.6121; neighbours 5 O at 1.68–2.07 Å
Mo ×1 at 0.0006 0.8475 0.1069; neighbours 5 O at 1.68–2.07 Å
Mo ×1 at 0.5015 0.7239 0.6128; neighbours 5 O at 1.68–2.07 Å
Mo ×1 at 0.5022 0.1371 0.8864; neighbours 5 O at 1.68–2.07 Å
Mo ×1 at 0.9998 0.3050 0.3933; neighbours 5 O at 1.68–2.07 Å
Mo ×1 at 0.7511 0.3914 0.5771; neighbours 5 O at 1.66–2.07 Å
Mo ×1 at 0.7507 0.1565 0.0697; neighbours 5 O at 1.66–2.05 Å
Mo ×1 at 0.2514 0.6376 0.4290; neighbours 5 O at 1.66–2.06 Å
Mo ×1 at 0.2492 0.8261 0.9213; neighbours 5 O at 1.66–2.06 Å
N ×1 at 0.7898 0.5508 0.8574; neighbours 1 N at 1.18 Å, 1 O at 1.53 Å
N ×1 at 0.7496 0.7653 0.3265; neighbours 1 N at 1.13 Å, 1 O at 1.18 Å
N ×1 at 0.2499 0.3509 0.1836; neighbours 1 N at 1.12 Å, 1 O at 1.19 Å
N ×1 at 0.2521 0.2465 0.6724; neighbours 1 N at 1.13 Å, 1 O at 1.18 Å
N ×1 at 0.2518 0.3823 0.7098; neighbours 1 N at 1.13 Å
N ×1 at 0.2512 0.2059 0.1823; neighbours 1 N at 1.12 Å
N ×1 at 0.7497 0.6308 0.2874; neighbours 1 N at 1.13 Å
N ×1 at 0.7517 0.6704 0.8216; neighbours 1 N at 1.18 Å, 1 O at 1.54 Å
O ×1 at 0.7519 0.2158 0.6269; neighbours 1 Mo at 1.66 Å
O ×1 at 0.7516 0.3567 0.1255; neighbours 1 Mo at 1.66 Å
O ×1 at 0.2514 0.8085 0.3755; neighbours 1 Mo at 1.66 Å
O ×1 at 0.2464 0.6232 0.8693; neighbours 1 Mo at 1.66 Å
O ×1 at 0.6578 0.5000 0.7828; neighbours 2 N at 1.53 Å
O ×1 at 0.7494 0.9059 0.3677; neighbours 1 N at 1.18 Å
O ×1 at 0.2486 0.5044 0.1876; neighbours 1 N at 1.19 Å
O ×1 at 0.2524 0.1042 0.6329; neighbours 1 N at 1.18 Å
O ×1 at 0.7520 0.6510 0.6315; neighbours 3 Mo at 2.01–2.07 Å
O ×1 at 0.7496 0.9359 0.1281; neighbours 3 Mo at 2.03–2.05 Å
O ×1 at 0.2507 0.3813 0.3710; neighbours 3 Mo at 2.03–2.06 Å
O ×1 at 0.2513 0.0526 0.8662; neighbours 3 Mo at 2.01–2.06 Å
O ×1 at 0.5166 0.4574 0.5795; neighbours 2 Mo at 1.84–2.06 Å
O ×1 at 0.9843 0.0894 0.0696; neighbours 2 Mo at 1.84–2.05 Å
O ×1 at 0.0164 0.5707 0.4261; neighbours 2 Mo at 1.85–2.06 Å
O ×1 at 0.4845 0.8884 0.9181; neighbours 2 Mo at 1.84–2.07 Å
O ×1 at 0.4859 0.5712 0.4262; neighbours 2 Mo at 1.85–2.06 Å
O ×1 at 0.0147 0.8908 0.9170; neighbours 2 Mo at 1.85–2.06 Å
O ×1 at 0.9859 0.4585 0.5800; neighbours 2 Mo at 1.85–2.06 Å
O ×1 at 0.5167 0.0905 0.0687; neighbours 2 Mo at 1.84–2.06 Å
O ×1 at 0.4404 0.7997 0.7161; neighbours 1 Mo at 1.68 Å
O ×1 at 0.0578 0.8324 0.2106; neighbours 1 Mo at 1.68 Å
O ×1 at 0.9389 0.2248 0.2903; neighbours 1 Mo at 1.68 Å
O ×1 at 0.5620 0.1546 0.7833; neighbours 1 Mo at 1.68 Å
O ×1 at 0.5618 0.2256 0.2905; neighbours 1 Mo at 1.68 Å
O ×1 at 0.9453 0.1758 0.7876; neighbours 1 Mo at 1.68 Å
O ×1 at 0.0605 0.8020 0.7159; neighbours 1 Mo at 1.68 Å
O ×1 at 0.4411 0.8336 0.2100; neighbours 1 Mo at 1.68 Å
O ×1 at 0.2515 0.6960 0.5567; neighbours 3 Mo at 1.95–2.07 Å
O ×1 at 0.2489 0.8403 0.0495; neighbours 3 Mo at 1.96–2.07 Å
O ×1 at 0.7510 0.3334 0.4491; neighbours 3 Mo at 1.96–2.07 Å
O ×1 at 0.7522 0.1441 0.9419; neighbours 3 Mo at 1.96–2.07 Å
O ×1 at 0.5612 0.8949 0.5641; neighbours 1 Mo at 1.68 Å
O ×1 at 0.9369 0.6485 0.0588; neighbours 1 Mo at 1.68 Å
O ×1 at 0.0633 0.1370 0.4432; neighbours 1 Mo at 1.68 Å
O ×1 at 0.4433 0.3370 0.9350; neighbours 1 Mo at 1.68 Å
O ×1 at 0.4375 0.1369 0.4431; neighbours 1 Mo at 1.68 Å
O ×1 at 0.0685 0.3354 0.9439; neighbours 1 Mo at 1.68 Å
O ×1 at 0.9416 0.8947 0.5626; neighbours 1 Mo at 1.68 Å
O ×1 at 0.5604 0.6481 0.0590; neighbours 1 Mo at 1.68 Å
Volume 223.7 Å³ per formula unit, formation energy -20.19 eV per formula unit

### Mg3Fe2Ge3O12
Space group Ia-3d (No. 230), 160 atoms in the conventional cell
Cell: a = 11.893 Å
Mg ×24 at 0.1250 0.5000 0.7500; neighbours 8 O at 2.25–2.35 Å
Fe ×16 at 0.7500 0.7500 0.7500; neighbours 6 O at 1.99 Å
Ge ×24 at 0.2500 0.6250 0.5000; neighbours 4 O at 1.75 Å
O ×96 at 0.0953 0.6932 0.7213; neighbours 1 Ge at 1.75 Å, 1 Fe at 1.99 Å, 2 Mg at 2.25–2.35 Å
Volume 210.3 Å³ per formula unit, formation energy -44.94 eV per formula unit
Same arrangement of atoms: Y3Sc3Al2O12, Ag2Ca3Ge3O12, Lu3Al3Ga2O12, Li3Ni2Ge3O12

### Ba2LuTaO6
Space group Fm-3m (No. 225), 40 atoms in the conventional cell
Cell: a = 8.350 Å
Ba ×8 at 0.2500 0.2500 0.2500; neighbours 12 O at 2.95 Å
Lu ×4 at 0.0000 0.5000 0.5000; neighbours 6 O at 2.19 Å
Ta ×4 at 0.0000 0.0000 0.5000; neighbours 6 O at 1.99 Å
O ×24 at 0.0000 0.0000 0.2618; neighbours 1 Ta at 1.99 Å, 1 Lu at 2.19 Å, 4 Ba at 2.95 Å
Volume 145.5 Å³ per formula unit, formation energy -35.61 eV per formula unit
Same arrangement of atoms: Rb2YInCl6, Rb2TlAsI6, Ba2ErMoO6, K2CuYCl6

### Sr2CeFeO6
Space group Fm-3m (No. 225), 40 atoms in the conventional cell
Cell: a = 8.090 Å
Sr ×8 at 0.7500 0.2500 0.7500; neighbours 12 O at 2.86 Å
Ce ×4 at 0.0000 0.0000 0.0000; neighbours 6 O at 2.17 Å
Fe ×4 at 0.0000 0.0000 0.5000; neighbours 6 O at 1.88 Å
O ×24 at 0.7681 0.0000 0.5000; neighbours 1 Fe at 1.88 Å, 1 Ce at 2.17 Å, 4 Sr at 2.86 Å
Volume 132.4 Å³ per formula unit, formation energy -27.89 eV per formula unit
Same arrangement of atoms: Ba2BiIrO6, K2NaCrF6, Rb2NaSmCl6, Rb2InGaBr6

### H7O4
Space group P1 (No. 1), 22 atoms in the conventional cell
Cell: a = 5.764 Å, b = 6.289 Å, c = 6.315 Å, α = 63.12 °, β = 66.67 °, γ = 72.42 °
H ×1 at 0.8255 0.1199 0.5557; neighbours 1 O at 0.98 Å
H ×1 at 0.1782 0.5314 0.9567; neighbours 1 O at 0.97 Å
H ×1 at 0.5770 0.3978 0.0883; neighbours 1 O at 0.97 Å
H ×1 at 0.6235 0.9906 0.1589; neighbours 1 O at 0.97 Å
H ×1 at 0.8449 0.8269 0.4068; neighbours 1 O at 0.98 Å
H ×1 at 0.2357 0.6701 0.0706; neighbours 1 O at 0.96 Å
H ×1 at 0.1336 0.2571 0.5030; neighbours 1 O at 0.98 Å
H ×1 at 0.8659 0.3095 0.9871; neighbours 1 O at 0.98 Å
H ×1 at 0.0897 0.7319 0.4918; neighbours 1 O at 0.97 Å
H ×1 at 0.8163 0.7704 0.1231; neighbours 1 O at 0.98 Å
H ×1 at 0.7360 0.2934 0.7024; neighbours 1 O at 0.98 Å
H ×1 at 0.2563 0.1694 0.8492; neighbours 1 O at 0.97 Å
H ×1 at 0.1481 0.0815 0.1420; neighbours 1 O at 0.98 Å
H ×1 at 0.5251 0.4437 0.4293; neighbours 1 O at 0.99 Å
O ×1 at 0.9687 0.8746 0.4417; neighbours 2 H at 0.97 Å
O ×1 at 0.1479 0.6912 0.9589; neighbours 2 H at 0.96 Å
O ×1 at 0.3697 0.4700 0.3855; neighbours 1 H at 0.99 Å, 1 O at 1.46 Å
O ×1 at 0.6585 0.8166 0.2388; neighbours 2 H at 0.97 Å
O ×1 at 0.8030 0.2871 0.5365; neighbours 2 H at 0.98 Å
O ×1 at 0.1888 0.2222 0.9877; neighbours 2 H at 0.97 Å
O ×1 at 0.6979 0.3205 0.9770; neighbours 2 H at 0.97 Å
O ×1 at 0.3096 0.2241 0.5090; neighbours 1 H at 0.98 Å, 1 O at 1.46 Å
Volume 92.7 Å³ per formula unit, formation energy -10.87 eV per formula unit

### CdP2
Space group P4_32_12 (No. 96), 24 atoms in the conventional cell
Cell: a = 5.274 Å, c = 19.743 Å
Cd ×8 at 0.8478 0.3731 0.4521; neighbours 4 P at 2.53–2.58 Å
P ×8 at 0.0206 0.0202 0.3741; neighbours 2 P at 2.17–2.21 Å, 2 Cd at 2.58 Å
P ×8 at 0.2862 0.8083 0.0650; neighbours 2 P at 2.17–2.21 Å, 2 Cd at 2.53–2.58 Å
Volume 68.6 Å³ per formula unit, formation energy -0.43 eV per formula unit
Same arrangement of atoms: ZnP2

### MgMo3WSe2S6
Space group Cm (No. 8), 26 atoms in the conventional cell
Cell: a = 5.512 Å, b = 3.182 Å, c = 27.430 Å, β = 93.87 °
Mg ×2 at 0.0209 0.5000 0.1163; neighbours 1 S at 2.69 Å, 1 Se at 2.85 Å
Mo ×2 at 0.3013 0.5000 0.9611; neighbours 6 S at 2.40 Å
Mo ×2 at 0.8876 0.5000 0.7385; neighbours 6 S at 2.40 Å
Mo ×2 at 0.7405 0.5000 0.2827; neighbours 6 Se at 2.50 Å
W ×2 at 0.1493 0.5000 0.5147; neighbours 6 S at 2.41 Å
Se ×2 at 0.0529 0.5000 0.2205; neighbours 3 Mo at 2.51 Å, 1 Mg at 2.85 Å
Se ×2 at 0.0946 0.5000 0.3449; neighbours 3 Mo at 2.50 Å
S ×2 at 0.2019 0.5000 0.6818; neighbours 3 Mo at 2.41 Å
S ×2 at 0.9871 0.5000 0.0182; neighbours 3 Mo at 2.41 Å, 1 Mg at 2.69 Å
S ×2 at 0.8350 0.5000 0.5717; neighbours 3 W at 2.41 Å
S ×2 at 0.4489 0.0000 0.9045; neighbours 3 Mo at 2.40 Å
S ×2 at 0.7968 0.5000 0.4577; neighbours 3 W at 2.41 Å
S ×2 at 0.2400 0.5000 0.7952; neighbours 3 Mo at 2.40 Å
Volume 240.0 Å³ per formula unit, formation energy -10.55 eV per formula unit

### Ti2O3
Space group P2_1/m (No. 11), 10 atoms in the conventional cell
Cell: a = 5.164 Å, b = 3.029 Å, c = 7.151 Å, β = 101.75 °
Ti ×2 at 0.6609 0.2500 0.1591; neighbours 6 O at 1.92–2.17 Å, 1 Ti at 2.55 Å
Ti ×2 at 0.7644 0.2500 0.5238; neighbours 6 O at 2.02–2.11 Å, 1 Ti at 2.55 Å
O ×2 at 0.5600 0.7500 0.3486; neighbours 5 Ti at 2.06–2.17 Å
O ×2 at 0.7087 0.7500 0.0041; neighbours 3 Ti at 1.92–2.02 Å
O ×2 at 0.0189 0.2500 0.3366; neighbours 4 Ti at 2.02–2.06 Å
Volume 54.8 Å³ per formula unit, formation energy -15.09 eV per formula unit


Relaxed crystal structures (±5 kJ/mol per atom)

B3H4
Space group Pna2_1 (No. 33), 112 atoms in the conventional cell
Cell: a = 11.657 Å, b = 6.442 Å, c = 13.679 Å
B ×4 at 0.8406 0.3284 0.6186; neighbours 2 H at 1.19–1.32 Å, 3 B at 1.69–1.77 Å
B ×4 at 0.9138 0.4744 0.8671; neighbours 1 H at 1.19 Å, 5 B at 1.75–1.78 Å
B ×4 at 0.7935 0.1220 0.6839; neighbours 3 H at 1.18–1.37 Å, 2 B at 1.69–1.79 Å
B ×4 at 0.9353 0.1164 0.6341; neighbours 3 H at 1.18–1.32 Å, 3 B at 1.77–1.93 Å
B ×4 at 0.9771 0.4005 0.6611; neighbours 2 H at 1.19–1.31 Å, 4 B at 1.73–1.93 Å
B ×4 at 0.8735 0.5039 0.7429; neighbours 1 H at 1.19 Å, 4 B at 1.74–1.84 Å
B ×4 at 0.9084 0.2148 0.9100; neighbours 1 H at 1.19 Å, 4 B at 1.69–1.77 Å
B ×4 at 0.1583 0.1818 0.9038; neighbours 3 H at 1.18–1.32 Å, 2 B at 1.73–1.76 Å
B ×4 at 0.0349 0.3138 0.8710; neighbours 1 H at 1.40 Å, 5 B at 1.62–1.75 Å
B ×4 at 0.0176 0.4914 0.7751; neighbours 1 H at 1.19 Å, 4 B at 1.73–1.75 Å
B ×4 at 0.8094 0.2996 0.8200; neighbours 2 H at 1.27 Å, 3 B at 1.77–1.84 Å
B ×4 at 0.0255 0.0630 0.8793; neighbours 1 H at 1.17 Å, 3 B at 1.62–1.76 Å
H ×4 at 0.8094 0.1191 0.7832; neighbours 2 B at 1.27–1.37 Å
H ×4 at 0.9410 0.9861 0.6986; neighbours 1 B at 1.22 Å
H ×4 at 0.0194 0.2164 0.6788; neighbours 2 B at 1.31–1.32 Å
H ×4 at 0.1360 0.3754 0.9176; neighbours 2 B at 1.29–1.40 Å
H ×4 at 0.0837 0.6325 0.7763; neighbours 1 B at 1.19 Å
H ×4 at 0.8788 0.6040 0.9214; neighbours 1 B at 1.19 Å
H ×4 at 0.8132 0.3758 0.5380; neighbours 1 B at 1.19 Å
H ×4 at 0.8748 0.1392 0.9841; neighbours 1 B at 1.19 Å
H ×4 at 0.2927 0.6322 0.3204; neighbours 2 B at 1.27–1.32 Å
H ×4 at 0.7294 0.9815 0.6758; neighbours 1 B at 1.18 Å
H ×4 at 0.9616 0.0509 0.5566; neighbours 1 B at 1.18 Å
H ×4 at 0.0219 0.4842 0.5938; neighbours 1 B at 1.19 Å
H ×4 at 0.8220 0.6587 0.7252; neighbours 1 B at 1.19 Å
H ×4 at 0.4794 0.3810 0.3814; neighbours 1 B at 1.17 Å
H ×4 at 0.2622 0.7133 0.1544; neighbours 2 B at 1.31–1.32 Å
H ×4 at 0.3037 0.6119 0.4768; neighbours 1 B at 1.18 Å
Volume 64.2 Å³ per formula unit, formation energy 83 kJ/mol

RbNaUSi2O9
Space group P-1 (No. 2), 28 atoms in the conventional cell
Cell: a = 7.352 Å, b = 7.778 Å, c = 7.993 Å, α = 79.11 °, β = 75.90 °, γ = 84.47 °
Rb ×2 at 0.9110 0.5461 0.7835; neighbours 9 O at 2.86–3.65 Å
Na ×2 at 0.6149 0.1815 0.2475; neighbours 6 O at 2.34–2.52 Å
U ×1 at 0.5000 0.5000 0.5000; neighbours 6 O at 1.83–2.25 Å
U ×1 at 0.0000 0.0000 0.0000; neighbours 6 O at 1.85–2.23 Å
Si ×2 at 0.7853 0.8581 0.4379; neighbours 4 O at 1.60–1.64 Å
Si ×2 at 0.2090 0.8552 0.3535; neighbours 4 O at 1.60–1.65 Å
O ×2 at 0.6874 0.4568 0.3127; neighbours 1 U at 1.83 Å, 1 Na at 2.43 Å, 1 Rb at 2.86 Å
O ×2 at 0.9147 0.2258 0.0315; neighbours 1 U at 1.85 Å, 1 Na at 2.45 Å, 2 Rb at 2.88–3.05 Å
O ×2 at 0.6534 0.3145 0.6768; neighbours 1 Si at 1.60 Å, 1 U at 2.25 Å, 1 Rb at 3.10 Å
O ×2 at 0.7777 0.9038 0.2355; neighbours 1 Si at 1.60 Å, 1 U at 2.23 Å, 1 Na at 2.37 Å
O ×2 at 0.6473 0.7129 0.5594; neighbours 1 Si at 1.60 Å, 1 U at 2.24 Å, 1 Na at 2.34 Å, 1 Rb at 3.00 Å
O ×2 at 0.9978 0.7881 0.4572; neighbours 2 Si at 1.64–1.65 Å, 2 Rb at 2.88–3.44 Å
O ×2 at 0.2776 0.9573 0.4870; neighbours 2 Si at 1.64 Å, 1 Na at 2.47 Å
O ×2 at 0.8124 0.0078 0.8195; neighbours 1 Si at 1.61 Å, 1 U at 2.22 Å, 1 Rb at 3.65 Å
O ×2 at 0.5738 0.7513 0.9832; neighbours 1 Na at 2.52 Å, 1 Rb at 3.08 Å
Volume 217.4 Å³ per formula unit, formation energy -3558 kJ/mol

BaFeO3
Space group P6_3/mmc (No. 194), 30 atoms in the conventional cell
Cell: a = 5.617 Å, c = 13.670 Å
Ba ×2 at 0.0000 0.0000 0.7500; neighbours 12 O at 2.82 Å
Ba ×4 at 0.6667 0.3333 0.9100; neighbours 12 O at 2.81–2.85 Å
Fe ×2 at 0.0000 0.0000 0.0000; neighbours 6 O at 2.02 Å
Fe ×4 at 0.6667 0.3333 0.1553; neighbours 6 O at 1.86–1.93 Å, 1 Fe at 2.59 Å
O ×6 at 0.4799 0.9599 0.7500; neighbours 2 Fe at 1.93 Å, 4 Ba at 2.82–2.84 Å
O ×12 at 0.1710 0.3419 0.9167; neighbours 2 Fe at 1.86–2.02 Å, 4 Ba at 2.81–2.85 Å
Volume 62.3 Å³ per formula unit, formation energy -1077 kJ/mol